# Mixtures of solids and their lowest-energy products at 0 K (calculated)

BaF2 + Hg2F2: no products of lower energy found

Bi2Te3 + ZnTe: no products of lower energy found

AcCl3 + Th: no products of lower energy found

TlBr3 + PbBr2: no products of lower energy found


# Isostructural Ba2TF6, T = Co, Ni, Cu and Zn, I4/mmm (No. 139) (±0.03 eV/atom)

| compound | a (Å) | c (Å) | formation energy (eV/atom) |
| --- | --- | --- | --- |
| Ba2CoF6 | 4.094 | 15.993 | -3.565 |
| Ba2NiF6 | 4.046 | 16.091 | -3.559 |
| Ba2CuF6 | 4.151 | 15.349 | -3.427 |
| Ba2ZnF6 | 4.087 | 15.972 | -3.685 |


# Solid-state reactions, energies at 0 K

BaF2 + ZnI2 = BaI2 + ZnF2   12 ± 1 kcal/mol
Y2O3 + 2 LuBr3 = 2 YBr3 + Lu2O3   -30 ± 5 kcal/mol


BaF2 + YF3 -> BaYF5   -0.19 ± 0.05 eV
P2O5 + SnO2 -> SnP2O7   -1.89 ± 0.17 eV


# Mixtures of solids and their lowest-energy products at 0 K

BaF2 + SiF4 -> BaSiF6   -1.23 ± 0.06 eV
PtO2 + 4 K -> Pt + 2 K2O   -5.54 ± 0.14 eV
LaI3 + NaI: no products of lower energy found


# Median bond lengths in relaxed crystals

bond: Ba(II)–F, Ba(II)–F, Ba(II)–F
neighbours: 9, 10, 12
average length, median (Å): 2.73, 2.75, 2.81
average length, middle 80% (Å): 2.68–2.81, 2.73–2.85, 2.80–2.85
crystals: 5, 11, 15
example: Ba5Y3F19, BaZrF6, KLiBaZnF6


# Mixtures of solids and their lowest-energy products at 0 K

BaF2 + Pr: no products of lower energy found

3 Na2O + 2 Gd = 6 Na + Gd2O3
Formation energies (eV): Na2O -4.29; Gd 0.00; Na 0.00; Gd2O3 -19.06.
ΔE = 6×(0.00) + 1×(-19.06) − 3×(-4.29) − 2×(0.00) = -6.19 ± 0.2 eV

2 CuTe + In2Te3 = Te + 2 CuInTe2
Formation energies (eV): CuTe -0.260; In2Te3 -1.967; Te 0.000; CuInTe2 -1.502.
ΔE = 1×(0.000) + 2×(-1.502) − 2×(-0.260) − 1×(-1.967) ≈ -0.52 ± 0.3 eV

Cr2O3 + Mo: no products of lower energy found

2 KBr + ZnBr2 = K2ZnBr4
Formation energies (eV): KBr -4.01; ZnBr2 -3.32; K2ZnBr4 -11.53.
ΔE = 1×(-11.53) − 2×(-4.01) − 1×(-3.32) = -0.19 ± 0.05 eV

KF + HgF2: no products of lower energy found

3 IrO2 + 4 Sc = 3 Ir + 2 Sc2O3
Formation energies (eV): IrO2 -2.59; Sc 0.00; Ir 0.00; Sc2O3 -19.93.
ΔE = 3×(0.00) + 2×(-19.93) − 3×(-2.59) − 4×(0.00) = -32.09 ± 0.3 eV

CeSe2 + Cr2Se3: no products of lower energy found

Al2Se3 + USe3: no products of lower energy found

Hg2I2 + Pb = 2 Hg + PbI2
Formation energies (eV): Hg2I2 -1.19; Pb 0.00; Hg 0.00; PbI2 -1.81.
ΔE = 2×(0.00) + 1×(-1.81) − 1×(-1.19) − 1×(0.00) = -0.62 ± 0.1 eV


# Relaxed crystal structures

BaFeO4
Space group Pnma (No. 62), 24 atoms in the conventional cell
Cell: a = 9.086 Å, b = 5.401 Å, c = 7.292 Å
Ba ×4 at 0.6814 0.2500 0.6559; neighbours 12 O at 2.76–3.25 Å
Fe ×4 at 0.5625 0.2500 0.1939; neighbours 4 O at 1.64–1.66 Å
O ×4 at 0.8942 0.2500 0.3858; neighbours 1 Fe at 1.64 Å, 3 Ba at 2.76–3.25 Å
O ×4 at 0.6937 0.2500 0.0383; neighbours 1 Fe at 1.65 Å, 3 Ba at 2.79–3.05 Å
O ×8 at 0.5859 0.0036 0.3268; neighbours 1 Fe at 1.66 Å, 3 Ba at 2.79–2.88 Å
Volume 89.4 Å³ per formula unit, formation energy -1.801 eV/atom

Ba8Fe8O21
Space group P1 (No. 1), 37 atoms in the conventional cell
Cell: a = 5.630 Å, b = 5.704 Å, c = 18.643 Å, α = 82.01 °, β = 89.41 °, γ = 60.53 °
Ba ×1 at 0.6385 0.2478 0.8769; neighbours 11 O at 2.77–3.12 Å
Ba ×1 at 0.0140 0.5028 0.0014; neighbours 10 O at 2.73–2.88 Å
Ba ×1 at 0.3831 0.7603 0.1249; neighbours 11 O at 2.72–2.98 Å
Ba ×1 at 0.4820 0.5429 0.5012; neighbours 10 O at 2.69–3.04 Å
Ba ×1 at 0.8537 0.7736 0.6286; neighbours 10 O at 2.69–3.10 Å
Ba ×1 at 0.2603 0.9934 0.7537; neighbours 11 O at 2.76–3.14 Å
Ba ×1 at 0.7542 0.0149 0.2456; neighbours 11 O at 2.73–2.98 Å
Ba ×1 at 0.1296 0.2650 0.3722; neighbours 10 O at 2.68–3.05 Å
Fe ×1 at 0.7189 0.0893 0.0687; neighbours 5 O at 1.85–1.95 Å
Fe ×1 at 0.6059 0.3607 0.7027; neighbours 4 O at 1.83–1.94 Å
Fe ×1 at 0.2988 0.9226 0.9294; neighbours 5 O at 1.85–2.15 Å
Fe ×1 at 0.9436 0.6319 0.8168; neighbours 6 O at 1.97–2.23 Å
Fe ×1 at 0.4181 0.6828 0.3027; neighbours 5 O at 1.86–2.13 Å
Fe ×1 at 0.1332 0.1474 0.5534; neighbours 5 O at 1.78–2.00 Å
Fe ×1 at 0.8506 0.8336 0.4397; neighbours 5 O at 1.88–2.45 Å
Fe ×1 at 0.0671 0.3937 0.1921; neighbours 6 O at 1.92–2.26 Å
O ×1 at 0.8909 0.7396 0.1298; neighbours 2 Fe at 1.92 Å, 4 Ba at 2.73–2.83 Å
O ×1 at 0.0120 0.9984 0.0022; neighbours 2 Fe at 1.95–2.02 Å, 4 Ba at 2.81–2.88 Å
O ×1 at 0.4032 0.2635 0.1163; neighbours 2 Fe at 1.85–2.23 Å, 4 Ba at 2.76–2.91 Å
O ×1 at 0.5226 0.0127 0.0033; neighbours 2 Fe at 1.88–2.15 Å, 4 Ba at 2.78–2.87 Å
O ×1 at 0.1521 0.7411 0.8776; neighbours 2 Fe at 1.96–2.00 Å, 4 Ba at 2.77–2.91 Å
O ×1 at 0.8627 0.2610 0.1157; neighbours 2 Fe at 1.85–2.26 Å, 4 Ba at 2.73–2.90 Å
O ×1 at 0.2567 0.4915 0.7346; neighbours 2 Fe at 1.85–2.23 Å, 4 Ba at 2.69–3.12 Å
O ×1 at 0.6385 0.7357 0.8855; neighbours 2 Fe at 1.91–2.03 Å, 4 Ba at 2.73–2.96 Å
O ×1 at 0.7613 0.9999 0.7538; neighbours 2 Fe at 1.90–2.01 Å, 4 Ba at 2.75–2.84 Å
O ×1 at 0.1381 0.2619 0.8726; neighbours 2 Fe at 1.85–1.97 Å, 4 Ba at 2.76–2.85 Å
O ×1 at 0.9325 0.0661 0.4848; neighbours 2 Fe at 1.90–1.96 Å, 4 Ba at 2.71–3.10 Å
O ×1 at 0.7515 0.5202 0.7528; neighbours 2 Fe at 1.83–1.98 Å, 4 Ba at 2.76–2.96 Å
O ×1 at 0.4414 0.0669 0.5064; neighbours 2 Fe at 1.81–2.45 Å, 4 Ba at 2.82–2.93 Å
O ×1 at 0.9921 0.5207 0.5109; neighbours 2 Fe at 1.88–1.92 Å, 4 Ba at 2.69–3.05 Å
O ×1 at 0.6179 0.7898 0.3777; neighbours 2 Fe at 1.88–2.13 Å, 4 Ba at 2.74–2.98 Å
O ×1 at 0.3151 0.8391 0.6154; neighbours 1 Fe at 1.78 Å, 4 Ba at 2.77–2.88 Å
O ×1 at 0.8294 0.2825 0.6200; neighbours 2 Fe at 1.94–2.00 Å, 4 Ba at 2.69–3.14 Å
O ×1 at 0.1467 0.7409 0.3760; neighbours 2 Fe at 1.93–1.97 Å, 4 Ba at 2.75–2.98 Å
O ×1 at 0.2734 0.4936 0.2536; neighbours 2 Fe at 1.95 Å, 4 Ba at 2.73–2.96 Å
O ×1 at 0.2505 0.0200 0.2430; neighbours 2 Fe at 1.86–1.95 Å, 4 Ba at 2.72–2.86 Å
O ×1 at 0.7596 0.4921 0.2582; neighbours 2 Fe at 1.93–2.01 Å, 4 Ba at 2.68–2.98 Å
Volume 514.9 Å³ per formula unit, formation energy -2.321 eV/atom